Solid-state reactions, energies at 0 K (computed)

2 RbCl + SeCl4 -> Rb2SeCl6   −60 ± 30 kJ/mol
4 Li2O + TiO2 -> Li8TiO6   −107 ± 20 kJ/mol
2 WO3 + Nd2O3 -> Nd2W2O9   −220 ± 20 kJ/mol